Relaxed crystal structure (calculated, ±0.03 eV/atom)

Nd9Ga5S21
Space group R3 (No. 146), 210 atoms in the conventional cell
Cell: a = 17.100 Å, c = 18.057 Å
Nd ×9 at 0.3021 0.4649 0.5825; neighbours 8 S at 2.82–3.59 Å
Nd ×9 at 0.9723 0.7975 0.2540; neighbours 8 S at 2.78–3.23 Å
Nd ×9 at 0.9787 0.8023 0.5744; neighbours 9 S at 2.80–3.82 Å
Nd ×9 at 0.0274 0.2007 0.4108; neighbours 8 S at 2.78–3.72 Å
Nd ×9 at 0.0262 0.2013 0.7565; neighbours 8 S at 2.79–3.23 Å
Nd ×9 at 0.6952 0.5352 0.4102; neighbours 8 S at 2.81–3.66 Å
Ga ×9 at 0.0036 0.6656 0.3885; neighbours 4 S at 2.23–2.29 Å
Ga ×9 at 0.6729 0.6697 0.5552; neighbours 4 S at 2.23–2.29 Å
Ga ×3 at 0.0000 0.0000 0.8547; neighbours 6 S at 2.47 Å
Ga ×3 at 0.0000 0.0000 0.1533; neighbours 3 S at 2.28 Å
Ga ×3 at 0.0000 0.0000 0.6566; neighbours 3 S at 2.28 Å
Ga ×3 at 0.0000 0.0000 0.3520; neighbours 6 S at 2.46–2.50 Å
S ×9 at 0.1156 0.7931 0.3359; neighbours 1 Ga at 2.27 Å, 3 Nd at 2.82–3.03 Å
S ×9 at 0.1134 0.8006 0.6728; neighbours 1 Ga at 2.26 Å, 3 Nd at 2.82–3.01 Å
S ×9 at 0.7720 0.1291 0.3386; neighbours 1 Ga at 2.29 Å, 3 Nd at 2.78–2.93 Å
S ×9 at 0.5629 0.5381 0.5062; neighbours 1 Ga at 2.27 Å, 3 Nd at 2.79–3.02 Å
S ×9 at 0.8867 0.1995 0.5016; neighbours 1 Ga at 2.27 Å, 3 Nd at 2.84–2.98 Å
S ×9 at 0.2162 0.8722 0.5065; neighbours 1 Ga at 2.29 Å, 4 Nd at 2.78–3.82 Å
S ×9 at 0.0015 0.6650 0.5120; neighbours 1 Ga at 2.23 Å, 3 Nd at 2.80–2.85 Å
S ×9 at 0.6650 0.6671 0.3453; neighbours 1 Ga at 2.23 Å, 3 Nd at 2.80–2.85 Å
S ×9 at 0.9828 0.8686 0.4214; neighbours 1 Ga at 2.46 Å, 4 Nd at 2.83–3.23 Å
S ×9 at 0.9854 0.8773 0.7715; neighbours 1 Ga at 2.49 Å, 4 Nd at 2.82–3.77 Å
S ×9 at 0.6508 0.2030 0.4380; neighbours 1 Ga at 2.28 Å, 4 Nd at 2.85–3.59 Å
S ×9 at 0.0157 0.1229 0.2674; neighbours 1 Ga at 2.50 Å, 4 Nd at 2.83–3.66 Å
S ×9 at 0.0116 0.1279 0.6072; neighbours 1 Ga at 2.28 Å, 4 Nd at 2.85–3.72 Å
S ×9 at 0.3525 0.7998 0.5910; neighbours 1 Ga at 2.47 Å, 4 Nd at 2.82–3.23 Å
Volume 762.1 Å³ per formula unit, formation energy -1.874 eV/atom